## Polymorphs of Mg14NbBi (calculated, machine-learned potential, ±7 meV/atom)

A) P-6m2, 355.0 Å³ per formula unit, energy above the lowest 0 meV/atom
   Mg: 10 to 12 Mg at 3.07–3.24 Å, 0 to 2 Nb at 3.04–3.17 Å, 0 to 2 Bi at 3.17–3.19 Å
   Nb: 12 Mg at 3.04–3.17 Å
   Bi: 12 Mg at 3.17–3.19 Å

B) Amm2, 354.3 Å³ per formula unit, energy above the lowest 24 meV/atom
   Mg: 8 to 12 Mg at 3.03–3.23 Å, 0 to 2 Bi at 3.11–3.22 Å, 0 to 2 Nb at 3.11–3.17 Å
   Nb: 10 Mg at 3.11–3.17 Å, 2 Bi at 3.12 Å
   Bi: 10 Mg at 3.11–3.22 Å, 2 Nb at 3.12 Å

## Polymorphs of Mg6BiNbO8 (±10 kJ/mol)

1) Cm, 191.4 Å³ per formula unit, energy above the lowest 325.9 kJ/mol; a = 5.863 Å, b = 5.832 Å, c = 11.204 Å, β = 92.2 °
   Mg: 5 to 6 O at 1.96–2.48 Å
   Nb: 6 O at 2.03–2.13 Å
   Bi: 2 O at 2.28 Å
   O: 0 to 2 Nb at 2.03–2.13 Å, 3 to 6 Mg at 1.96–2.48 Å, 0 to 1 Bi at 2.28 Å
2) P1, 213.4 Å³ per formula unit, energy above the lowest 0.0 kJ/mol; a = 4.039 Å, b = 4.041 Å, c = 13.202 Å, α = 90.9 °, β = 97.9 °, γ = 90.0 °
   Mg: 5 to 6 O at 2.02–2.30 Å
   Nb: 5 O at 1.82–2.24 Å
   O: 1 to 6 Mg at 2.02–2.30 Å, 0 to 2 Nb at 1.82–2.24 Å